Relaxed crystal structures (calculated, ±0.7 kcal/mol per atom)

### Nd4Er11S22
Space group C2/m (No. 12), 74 atoms in the conventional cell
Cell: a = 38.733 Å, b = 3.916 Å, c = 11.229 Å, β = 91.87 °
Nd ×4; neighbours 8 S at 2.87–3.01 Å
Nd ×4; neighbours 8 S at 2.87–3.27 Å
Er ×4; neighbours 7 S at 2.68–2.85 Å
Er ×4; neighbours 6 S at 2.61–2.75 Å
Er ×4; neighbours 6 S at 2.63–2.77 Å
Er ×4; neighbours 6 S at 2.63–2.74 Å
Er ×4; neighbours 6 S at 2.63–2.75 Å
Er ×2; neighbours 6 S at 2.71 Å
S ×4; neighbours 2 Er at 2.75 Å, 3 Nd at 2.87–2.94 Å
S ×4; neighbours 3 Er at 2.74–2.85 Å, 2 Nd at 2.94 Å
S ×4; neighbours 4 Er at 2.66–2.73 Å
S ×4; neighbours 3 Er at 2.61–2.63 Å, 1 Nd at 3.27 Å
S ×4; neighbours 3 Er at 2.72–2.77 Å, 2 Nd at 2.96 Å
S ×4; neighbours 3 Er at 2.70–2.75 Å, 2 Nd at 3.01 Å
S ×4; neighbours 3 Er at 2.71 Å, 2 Nd at 3.00 Å
S ×4; neighbours 2 Er at 2.85 Å, 3 Nd at 2.87–2.93 Å
S ×4; neighbours 3 Er at 2.63–2.71 Å, 1 Nd at 2.88 Å
S ×4; neighbours 4 Er at 2.68–2.72 Å
S ×4; neighbours 4 Er at 2.63–2.82 Å
Volume 851.2 Å³ per formula unit, formation energy -2071 kcal/mol

---

### NdEr3S6
Space group P2_1/m (No. 11), 20 atoms in the conventional cell
Cell: a = 10.903 Å, b = 3.940 Å, c = 11.205 Å, β = 108.50 °
Nd ×2; neighbours 8 S at 2.87–3.01 Å
Er ×2; neighbours 7 S at 2.67–2.88 Å
Er ×2; neighbours 6 S at 2.63–2.74 Å
Er ×2; neighbours 6 S at 2.63–2.76 Å
S ×2; neighbours 4 Er at 2.63–2.84 Å
S ×2; neighbours 3 Er at 2.63–2.68 Å, 1 Nd at 2.93 Å
S ×2; neighbours 4 Er at 2.66–2.74 Å
S ×2; neighbours 3 Er at 2.70–2.76 Å, 2 Nd at 3.01 Å
S ×2; neighbours 3 Er at 2.74–2.82 Å, 2 Nd at 2.99 Å
S ×2; neighbours 3 Nd at 2.87–2.91 Å, 2 Er at 2.88 Å
Volume 228.2 Å³ per formula unit, formation energy -558 kcal/mol

* * *

Relaxed crystal structure (±0.03 eV/atom)

### NiErO3
Space group Pnma (No. 62), 20 atoms in the conventional cell
Cell: a = 5.610 Å, b = 7.262 Å, c = 5.105 Å
Er ×4 at 0.4160 0.7500 0.9771; neighbours 9 O at 2.22–3.06 Å
Ni ×4 at 0.5000 0.0000 0.5000; neighbours 6 O at 1.91–2.05 Å
O ×8 at 0.3137 0.4483 0.1942; neighbours 2 Ni at 1.92–2.05 Å, 3 Er at 2.27–2.52 Å
O ×4 at 0.4677 0.2500 0.6079; neighbours 2 Ni at 1.91 Å, 3 Er at 2.22–3.06 Å
Volume 52.0 Å³ per formula unit, formation energy −2.548 eV/atom

* * *

Crystal structures of NiErO3 (±7 meV/atom)

1) P2_1/c, 52.0 Å³ per formula unit, relative energy 0 meV/atom
   Er: 9 O at 2.21–3.07 Å
   Ni: 6 O at 1.98–2.04 Å
   Ni: 6 O at 1.88–1.92 Å
   O: 2 Ni at 1.88–1.98 Å, 3 Er at 2.21–3.07 Å
   O: 2 Ni at 1.90–2.04 Å, 3 Er at 2.25–2.55 Å
   O: 2 Ni at 1.92–2.03 Å, 3 Er at 2.27–2.57 Å
2) Pnma, 52.0 Å³ per formula unit, relative energy 5 meV/atom
   Er: 9 O at 2.22–3.06 Å
   Ni: 6 O at 1.91–2.05 Å
   O: 2 Ni at 1.92–2.05 Å, 3 Er at 2.27–2.52 Å
   O: 2 Ni at 1.91 Å, 3 Er at 2.22–3.06 Å

* * *

Crystal structures of Er2Ni7 (±1.4 kcal/mol)

1) P6_3/mmc, 124.1 Å³ per formula unit, energy above the lowest 0.1 kcal/mol
   Er: 12 Ni at 2.79–3.07 Å, 4 Er at 3.15–3.47 Å
   Er: 18 Ni at 2.83–3.25 Å, 2 Er at 3.47–3.63 Å
   Ni: 6 Ni at 2.48 Å, 6 Er at 2.91 Å
   Ni: 8 Ni at 2.43–2.45 Å, 4 Er at 3.05 Å
   Ni: 7 Ni at 2.42–2.48 Å, 5 Er at 2.79–3.25 Å
   Ni: 9 Ni at 2.43–2.83 Å, 3 Er at 2.83 Å
   Ni: 9 Ni at 2.42–2.83 Å, 3 Er at 2.83 Å
2) R-3m, 124.1 Å³ per formula unit, energy above the lowest 0.0 kcal/mol
   Er: 18 Ni at 2.83–3.25 Å, 2 Er at 3.47–3.63 Å
   Er: 12 Ni at 2.79–3.07 Å, 4 Er at 3.15–3.47 Å
   Ni: 6 Ni at 2.48 Å, 6 Er at 2.91 Å
   Ni: 9 Ni at 2.42–2.83 Å, 3 Er at 2.83 Å
   Ni: 9 Ni at 2.43–2.83 Å, 3 Er at 2.83 Å
   Ni: 8 Ni at 2.43–2.45 Å, 4 Er at 3.05 Å
   Ni: 7 Ni at 2.42–2.48 Å, 5 Er at 2.79–3.25 Å